# Crystal structure (computed, from a machine-learned potential, ±1.2 kcal/mol per atom)

Ho3Ni2
Space group R-3 (No. 148), 45 atoms in the conventional cell
Cell: a = 8.456 Å, c = 15.612 Å
Ho ×3 at 0.6667 0.3333 0.3333; neighbours 6 Ni at 2.90 Å, 8 Ho at 3.26–3.36 Å
Ho ×6 at 0.0000 0.0000 0.7914; neighbours 6 Ni at 2.74–2.93 Å, 10 Ho at 3.26–3.80 Å
Ho ×18 at 0.7457 0.7632 0.5930; neighbours 5 Ni at 2.81–3.25 Å, 11 Ho at 3.36–3.91 Å
Ni ×18 at 0.5829 0.9780 0.5642; neighbours 1 Ni at 2.58 Å, 8 Ho at 2.74–3.25 Å
Volume 107.4 Å³ per formula unit, formation energy -41 kcal/mol

# Crystal structure (±5 kJ/mol per atom)

HoNi
Space group Pnma (No. 62), 8 atoms in the conventional cell
Cell: a = 6.891 Å, b = 4.183 Å, c = 5.375 Å
Ho ×4; neighbours 7 Ni at 2.83–2.89 Å, 10 Ho at 3.54–4.18 Å
Ni ×4; neighbours 2 Ni at 2.56 Å, 7 Ho at 2.83–2.89 Å
Volume 38.7 Å³ per formula unit, formation energy -85 kJ/mol